Relaxed crystal structure (calculated, machine-learned potential, ±0.03 eV per atom)

AgTbS2
Space group P4_12_12 (No. 92), 32 atoms in the conventional cell
Cell: a = 7.640 Å, c = 12.232 Å
Tb ×8 at 0.4991 0.2498 0.1279; neighbours 6 S at 2.72–2.75 Å
Ag ×8 at 0.5192 0.7672 0.1788; neighbours 4 S at 2.50–2.88 Å
S ×8 at 0.7709 0.0206 0.1023; neighbours 2 Ag at 2.50–2.88 Å, 3 Tb at 2.73–2.75 Å
S ×8 at 0.4794 0.2291 0.9043; neighbours 2 Ag at 2.51–2.76 Å, 3 Tb at 2.72–2.74 Å
Volume 89.3 Å³ per formula unit, formation energy -6.15 eV per formula unit

Relaxed crystal structures (±0.03 eV/atom)

### AgTi3S6
Space group R-3 (No. 148), 30 atoms in the conventional cell
Cell: a = 5.903 Å, c = 18.991 Å
Ti ×3 at 0.0000 0.0000 0.5000
Ti ×6 at 0.3333 0.6667 0.5002
Ag ×3 at 0.3333 0.6667 0.6667
S ×18 at 0.6661 0.9934 0.4247
Volume 191.1 Å³ per formula unit, formation energy -1.278 eV/atom

---

### TlAgS
Space group Pnma (No. 62), 12 atoms in the conventional cell
Cell: a = 8.076 Å, b = 4.472 Å, c = 7.247 Å
Tl ×4 at 0.0091 0.7500 0.6788
Ag ×4 at 0.6742 0.7500 0.4152
S ×4 at 0.8230 0.7500 0.1046
Volume 65.4 Å³ per formula unit, formation energy -0.212 eV/atom